## Polymorphs of Li5Cr4O8 (computed, ±3 kcal/mol)

A) Cmc2_1, 144.4 Å³ per formula unit, relative energy 5.1 kcal/mol; a = 5.778 Å, b = 10.271 Å, c = 9.732 Å
   Li: 4 to 6 O at 1.80–2.32 Å
   Cr: 6 O at 1.98–2.34 Å
   O: 3 to 4 Li at 1.80–2.32 Å, 3 Cr at 1.98–2.34 Å
B) F-43m, 142.1 Å³ per formula unit, relative energy 0.0 kcal/mol; a = 8.283 Å
   Li: 4 to 6 O at 1.87–2.29 Å
   Cr: 6 O at 2.03 Å
   O: 3 to 4 Li at 1.87–2.29 Å, 3 Cr at 2.03 Å


## Polymorphs of LiCrO2 (±0.6 kcal/mol)

1) R-3m, 34.5 Å³ per formula unit, energy above the lowest 0.0 kcal/mol; a = 2.892 Å, c = 14.293 Å
   Li (0.000, 0.000, 0.000): 6 O at 2.12 Å
   Cr (0.333, 0.667, 0.167): 6 O at 1.99 Å
   O (0.000, 0.000, 0.242): 3 Cr at 1.99 Å, 3 Li at 2.12 Å
2) P6_3mc, 34.9 Å³ per formula unit, energy above the lowest 3.4 kcal/mol; a = 2.874 Å, c = 9.763 Å
   Li (0.333, 0.667, 0.740): 6 O at 2.07–2.20 Å
   Cr (0.333, 0.667, 1.000): 6 O at 1.98 Å
   O (0.000, 0.000, 0.113): 3 Cr at 1.99 Å, 3 Li at 2.07 Å
   O (0.333, 0.667, 0.388): 3 Cr at 1.98 Å, 3 Li at 2.20 Å
3) I4_1/amd, 33.7 Å³ per formula unit, energy above the lowest 3.3 kcal/mol; a = 3.979 Å, c = 8.513 Å; origin choice 2
   Li (0.000, 0.250, 0.375): 6 O at 1.99–2.28 Å
   Cr (0.000, 0.750, 0.125): 6 O at 1.98 Å
   O (0.500, 0.750, 0.142): 3 Cr at 1.98 Å, 3 Li at 1.99–2.28 Å
4) Fd-3m, 34.4 Å³ per formula unit, energy above the lowest 0.1 kcal/mol; a = 8.195 Å; origin choice 2
   Li (0.500, 0.750, 0.750): 6 O at 2.11 Å
   Cr (0.250, 0.250, 0.000): 6 O at 1.99 Å
   O (0.492, 0.992, 0.258): 3 Cr at 1.99 Å, 3 Li at 2.11 Å


## Polymorphs of Li4CrO4 (±6 kJ/mol)

a) P-1, 87.3 Å³ per formula unit, energy above the lowest 6.2 kJ/mol
   Li: 4 to 5 O at 1.93–2.27 Å
   Cr: 4 O at 1.74–1.80 Å
   O: 1 Cr at 1.74–1.80 Å, 3 to 5 Li at 1.93–2.27 Å
b) Cmcm, 85.8 Å³ per formula unit, energy above the lowest 0.0 kJ/mol
   Li: 4 O at 1.89–2.11 Å
   Cr: 4 O at 1.78 Å
   O: 1 Cr at 1.78 Å, 4 Li at 1.89–2.11 Å


## Polymorphs of Li2Cr3O6 (±7 kJ/mol)

1) C2, 106.1 Å³ per formula unit, energy above the lowest 3.0 kJ/mol; a = 4.989 Å, b = 8.621 Å, c = 9.919 Å, β = 95.9 °
   Li: 5 O at 2.00–2.17 Å
   Cr: 6 O at 1.88–2.00 Å
   O: 3 Cr at 1.88–2.00 Å, 1 to 2 Li at 2.00–2.17 Å
2) Fddd, 99.3 Å³ per formula unit, energy above the lowest 8.7 kJ/mol; a = 5.521 Å, b = 8.788 Å, c = 16.370 Å
   Li: 6 O at 1.92–2.42 Å
   Cr: 6 O at 1.91–1.98 Å
   O: 2 Li at 1.92–2.42 Å, 3 Cr at 1.91–1.98 Å
3) Cc, 105.8 Å³ per formula unit, energy above the lowest 0.0 kJ/mol; a = 8.675 Å, b = 4.966 Å, c = 10.041 Å, β = 101.9 °
   Li: 5 O at 2.00–2.26 Å
   Cr: 6 O at 1.89–2.01 Å
   O: 3 Cr at 1.89–2.01 Å, 1 to 2 Li at 2.00–2.26 Å


## Li4Cr3QO8 (R-3m), Q = Ti, V, Fe and Cu (±3 kJ/mol per atom)

| compound | a (Å) | c (Å) | Q–O distance (Å) | formation energy (kJ/mol) |
| --- | --- | --- | --- | --- |
| Li4Cr3TiO8 | 5.803 | 14.393 | 2.02 | -3884 |
| Li4Cr3VO8 | 5.791 | 14.331 | 2.01 | -3761 |
| Li4Cr3FeO8 | 5.805 | 14.325 | 2.01 | -3547 |
| Li4Cr3CuO8 | 5.777 | 14.247 | 2.01 | -3269 |


## Li2E2Cr3O12 (Pbcn), E = Mn, Fe, Co and Ni (±0.03 eV per atom)

| compound | a (Å) | b (Å) | c (Å) | volume per formula unit (Å³) | formation energy (eV per formula unit) |
| --- | --- | --- | --- | --- | --- |
| Li2Mn2Cr3O12 | 12.710 | 9.130 | 9.177 | 266.2 | -36.60 |
| Li2Fe2Cr3O12 | 12.434 | 9.006 | 8.953 | 250.6 | -34.04 |
| Li2Co2Cr3O12 | 12.527 | 9.002 | 9.024 | 254.4 | -32.80 |
| Li2Ni2Cr3O12 | 12.467 | 8.960 | 8.938 | 249.6 | -32.55 |


## Polymorphs of Li8CrO6 (±7 meV/atom)

1) P6_3cm, 138.0 Å³ per formula unit, relative energy 0 meV/atom
   Li: 4 O at 1.93–2.19 Å
   Cr: 4 O at 1.76–1.82 Å
   O: 0 to 1 Cr at 1.76–1.82 Å, 4 to 7 Li at 1.93–2.19 Å

2) P-1, 118.4 Å³ per formula unit, relative energy 29 meV/atom
   Li: 4 to 6 O at 1.85–2.37 Å
   Cr: 6 O at 1.93–2.01 Å
   O: 6 Li at 1.85–2.37 Å, 1 Cr at 1.93–2.01 Å


## Crystal structure (±0.03 eV/atom)

Li3CrO4
Space group Pc (No. 7), 48 atoms in the conventional cell
Cell: a = 5.687 Å, b = 5.674 Å, c = 12.435 Å, β = 102.32 °
Li ×2 at 0.0179 0.1424 0.0008; neighbours 6 O at 1.98–2.24 Å
Li ×2 at 0.0096 0.6402 0.9991; neighbours 6 O at 1.97–2.10 Å
Li ×2 at 0.1674 0.3949 0.8343; neighbours 6 O at 1.97–2.23 Å
Li ×2 at 0.1788 0.8772 0.8449; neighbours 6 O at 1.92–2.20 Å
Li ×2 at 0.3368 0.6088 0.6638; neighbours 6 O at 1.98–2.25 Å
Li ×2 at 0.4928 0.1251 0.9987; neighbours 6 O at 1.94–2.22 Å
Li ×2 at 0.6512 0.3892 0.8209; neighbours 6 O at 1.99–2.26 Å
Li ×2 at 0.8169 0.1216 0.6535; neighbours 6 O at 1.94–2.26 Å
Li ×2 at 0.8369 0.6051 0.6729; neighbours 6 O at 1.93–2.23 Å
Cr ×2 at 0.2981 0.1133 0.6678; neighbours 6 O at 1.69–2.07 Å
Cr ×2 at 0.5137 0.6022 0.9985; neighbours 6 O at 1.67–2.12 Å
Cr ×2 at 0.6972 0.8929 0.8306; neighbours 6 O at 1.67–2.10 Å
O ×2 at 0.0986 0.3502 0.6716; neighbours 1 Cr at 1.77 Å, 5 Li at 1.99–2.10 Å
O ×2 at 0.2681 0.4028 0.9963; neighbours 1 Cr at 1.79 Å, 5 Li at 1.97–2.06 Å
O ×2 at 0.1045 0.8869 0.6636; neighbours 1 Cr at 1.69 Å, 5 Li at 1.99–2.23 Å
O ×2 at 0.4231 0.1221 0.8196; neighbours 2 Cr at 1.87–2.01 Å, 4 Li at 1.99–2.18 Å
O ×2 at 0.4304 0.6497 0.8484; neighbours 2 Cr at 1.85–2.10 Å, 4 Li at 1.92–2.25 Å
O ×2 at 0.2690 0.1247 0.5133; neighbours 2 Cr at 1.89–2.12 Å, 4 Li at 1.94–2.07 Å
O ×2 at 0.7260 0.8724 0.9884; neighbours 2 Cr at 1.94–1.97 Å, 4 Li at 1.98–2.24 Å
O ×2 at 0.5630 0.3485 0.6550; neighbours 2 Cr at 1.93–2.04 Å, 4 Li at 1.94–2.11 Å
O ×2 at 0.5783 0.8743 0.6818; neighbours 2 Cr at 1.83–2.07 Å, 4 Li at 2.02–2.22 Å
O ×2 at 0.8946 0.1140 0.8396; neighbours 1 Cr at 1.67 Å, 5 Li at 1.98–2.26 Å
O ×2 at 0.7349 0.5952 0.5064; neighbours 1 Cr at 1.67 Å, 5 Li at 2.03–2.26 Å
O ×2 at 0.8923 0.6481 0.8304; neighbours 1 Cr at 1.78 Å, 5 Li at 1.93–2.12 Å
Volume 65.3 Å³ per formula unit, formation energy -2.112 eV/atom